Relaxed crystal structures (computed, from a machine-learned potential, ±0.05 eV per atom)

### YCu6Al6
Space group Immm (No. 71), 26 atoms in the conventional cell
Cell: a = 5.037 Å, b = 8.555 Å, c = 8.695 Å
Y ×2 at 0.0000 0.5000 0.0000; neighbours 8 Al at 2.96–3.07 Å, 12 Cu at 3.20–3.30 Å
Al ×4 at 0.5000 0.0000 0.8488; neighbours 6 Cu at 2.63–2.66 Å, 3 Al at 2.63–2.83 Å, 1 Y at 3.03 Å
Al ×4 at 0.0000 0.1536 0.0000; neighbours 3 Al at 2.63–2.91 Å, 6 Cu at 2.64–2.71 Å, 1 Y at 2.96 Å
Al ×4 at 0.0000 0.0000 0.2986; neighbours 6 Cu at 2.52–2.64 Å, 4 Al at 2.83–2.91 Å, 2 Y at 3.07 Å
Cu ×8 at 0.2500 0.2500 0.7500; neighbours 6 Al at 2.52–2.64 Å, 4 Cu at 2.52 Å, 2 Y at 3.30 Å
Cu ×4 at 0.5000 0.7304 0.0000; neighbours 4 Cu at 2.52 Å, 6 Al at 2.64–2.71 Å, 2 Y at 3.20 Å
Volume 187.3 Å³ per formula unit, formation energy -4.76 eV per formula unit

---

### KNO3
Space group R32 (No. 155), 15 atoms in the conventional cell
Cell: a = 5.472 Å, c = 9.743 Å
K ×3 at 0.0000 0.0000 0.5000; neighbours 6 O at 2.71 Å
N ×3 at 0.6667 0.3333 0.3333; neighbours 3 O at 1.25 Å
O ×9 at 0.4383 0.1050 0.3333; neighbours 1 N at 1.25 Å, 2 K at 2.71 Å
Volume 84.2 Å³ per formula unit, formation energy -5.11 eV per formula unit
Same arrangement of atoms: BaCO3, SrCO3, RbNO3

---

### Cu4Au
Space group R-3m (No. 166), 15 atoms in the conventional cell
Cell: a = 2.680 Å, c = 31.332 Å
Cu ×6 at 0.3333 0.6667 0.0714; neighbours 9 Cu at 2.52–2.68 Å, 3 Au at 2.72 Å
Cu ×6 at 0.6667 0.3333 0.1347; neighbours 12 Cu at 2.52–2.68 Å
Au ×3 at 0.0000 0.0000 0.0000; neighbours 6 Au at 2.68 Å, 6 Cu at 2.72 Å
Volume 65.0 Å³ per formula unit, formation energy 0.19 eV per formula unit
Same arrangement of atoms: NbPd4, Ni4Zn, Ag4Al, MoIr4

---

### LaTa2NO5
Space group P1 (No. 1), 36 atoms in the conventional cell
Cell: a = 5.481 Å, b = 7.664 Å, c = 11.107 Å, α = 90.06 °, β = 90.08 °, γ = 90.01 °
La ×1 at 0.4542 0.7521 0.0401; neighbours 7 O at 2.41–2.57 Å, 2 N at 2.57–3.43 Å
La ×1 at 0.9586 0.2475 0.4611; neighbours 7 O at 2.49–2.56 Å, 2 N at 2.56–3.43 Å
La ×1 at 0.0449 0.7513 0.5347; neighbours 7 O at 2.42–2.61 Å, 1 N at 2.56 Å
La ×1 at 0.5452 0.2492 0.9626; neighbours 7 O at 2.42–2.62 Å, 2 N at 2.60–3.41 Å
Ta ×1 at 0.9643 0.0070 0.1423; neighbours 5 O at 1.92–2.15 Å, 1 N at 2.00 Å
Ta ×1 at 0.9632 0.5103 0.1451; neighbours 1 N at 1.90 Å, 5 O at 1.94–2.17 Å
Ta ×1 at 0.4608 0.9966 0.3557; neighbours 5 O at 1.91–2.14 Å, 1 N at 2.00 Å
Ta ×1 at 0.4630 0.4911 0.3549; neighbours 1 N at 1.90 Å, 5 O at 1.92–2.19 Å
Ta ×1 at 0.5486 0.0012 0.6473; neighbours 5 O at 1.90–2.19 Å, 1 N at 1.94 Å
Ta ×1 at 0.5416 0.4970 0.6445; neighbours 6 O at 1.89–2.14 Å
Ta ×1 at 0.0328 0.4901 0.8581; neighbours 1 N at 1.87 Å, 5 O at 1.97–2.15 Å
Ta ×1 at 0.0339 0.9888 0.8501; neighbours 2 N at 1.88–2.05 Å, 4 O at 1.97–2.32 Å
N ×1 at 0.0405 0.7515 0.1483; neighbours 2 Ta at 1.90–2.00 Å, 2 La at 2.57–3.43 Å
N ×1 at 0.5454 0.2498 0.3543; neighbours 2 Ta at 1.90–2.00 Å, 2 La at 2.56–3.43 Å
N ×1 at 0.8721 0.9419 0.7040; neighbours 2 Ta at 1.88–1.94 Å, 1 La at 2.56 Å
N ×1 at 0.9637 0.2515 0.8532; neighbours 2 Ta at 1.87–2.05 Å, 2 La at 2.60–3.41 Å
O ×1 at 0.2335 0.0385 0.0307; neighbours 2 Ta at 1.94–2.32 Å, 2 La at 2.47–2.51 Å
O ×1 at 0.2269 0.4654 0.0258; neighbours 2 Ta at 1.99–2.15 Å, 2 La at 2.51–2.53 Å
O ×1 at 0.8440 0.2494 0.1228; neighbours 2 Ta at 1.98–2.12 Å, 1 La at 2.42 Å
O ×1 at 0.6224 0.5546 0.2076; neighbours 2 Ta at 1.92–2.02 Å, 1 La at 2.57 Å
O ×1 at 0.6254 0.9457 0.2082; neighbours 2 Ta at 1.91–2.05 Å, 1 La at 2.56 Å
O ×1 at 0.1239 0.0573 0.2927; neighbours 2 Ta at 1.92–2.03 Å, 1 La at 2.54 Å
O ×1 at 0.1223 0.4447 0.2942; neighbours 2 Ta at 1.94–2.02 Å, 1 La at 2.56 Å
O ×1 at 0.3500 0.7508 0.3768; neighbours 2 Ta at 1.99–2.10 Å, 1 La at 2.42 Å
O ×1 at 0.7260 0.5363 0.4769; neighbours 2 Ta at 2.01–2.14 Å, 2 La at 2.49–2.56 Å
O ×1 at 0.7277 0.9630 0.4733; neighbours 2 Ta at 1.98–2.19 Å, 2 La at 2.47–2.53 Å
O ×1 at 0.2754 0.0329 0.5228; neighbours 2 Ta at 2.05–2.14 Å, 2 La at 2.49–2.50 Å
O ×1 at 0.2724 0.4663 0.5270; neighbours 2 Ta at 1.98–2.19 Å, 2 La at 2.51 Å
O ×1 at 0.6398 0.2523 0.6227; neighbours 2 Ta at 1.97–2.01 Å, 1 La at 2.51 Å
O ×1 at 0.4503 0.7490 0.6430; neighbours 2 Ta at 2.00 Å, 1 La at 2.52 Å
O ×1 at 0.8681 0.5590 0.7078; neighbours 2 Ta at 1.97 Å, 1 La at 2.61 Å
O ×1 at 0.3772 0.0526 0.7915; neighbours 2 Ta at 1.90–2.05 Å, 1 La at 2.59 Å
O ×1 at 0.3784 0.4516 0.7908; neighbours 2 Ta at 1.89–2.06 Å, 1 La at 2.62 Å
O ×1 at 0.1593 0.7521 0.8789; neighbours 2 Ta at 1.97–2.14 Å, 1 La at 2.41 Å
O ×1 at 0.7698 0.5364 0.9753; neighbours 2 Ta at 1.98–2.17 Å, 2 La at 2.50–2.53 Å
O ×1 at 0.7742 0.9652 0.9749; neighbours 2 Ta at 2.00–2.15 Å, 2 La at 2.50 Å
Volume 116.6 Å³ per formula unit, formation energy -27.02 eV per formula unit